Crystal structures (calculated, ±3 kJ/mol per atom)

### Li2FeF6
Space group P1 (No. 1), 27 atoms in the conventional cell
Cell: a = 4.609 Å, b = 8.272 Å, c = 8.329 Å, α = 63.45 °, β = 87.72 °, γ = 88.11 °
Li ×1 at 0.0337 0.6013 0.0522; neighbours 4 F at 1.85–1.98 Å
Li ×1 at 0.4792 0.3220 0.9856; neighbours 6 F at 1.92–2.12 Å
Li ×1 at 0.9747 0.9473 0.3987; neighbours 4 F at 1.87–1.95 Å
Li ×1 at 0.4955 0.7396 0.2650; neighbours 4 F at 1.88–1.94 Å
Li ×1 at 0.5277 0.0169 0.6772; neighbours 6 F at 1.87–2.14 Å
Li ×1 at 0.9919 0.3451 0.6494; neighbours 6 F at 1.99–2.10 Å
Fe ×1 at 0.5259 0.3339 0.3345; neighbours 6 F at 1.74–1.92 Å
Fe ×1 at 0.9998 0.0058 0.9942; neighbours 6 F at 1.74–1.90 Å
Fe ×1 at 0.4739 0.6640 0.6671; neighbours 6 F at 1.74–1.92 Å
F ×1 at 0.8000 0.7927 0.0809; neighbours 1 Fe at 1.84 Å, 2 Li at 1.94–1.98 Å
F ×1 at 0.3051 0.5565 0.2337; neighbours 2 Li at 1.90 Å, 1 Fe at 1.92 Å
F ×1 at 0.7453 0.4142 0.1280; neighbours 1 Fe at 1.82 Å, 2 Li at 1.94–2.12 Å
F ×1 at 0.7576 0.4366 0.4209; neighbours 1 Fe at 1.75 Å, 1 Li at 2.05 Å
F ×1 at 0.7393 0.0954 0.0905; neighbours 1 Fe at 1.74 Å, 1 Li at 2.05 Å
F ×1 at 0.2961 0.2411 0.2377; neighbours 1 Fe at 1.74 Å, 1 Li at 2.05 Å
F ×1 at 0.2000 0.9172 0.2137; neighbours 2 Li at 1.88–1.93 Å, 1 Fe at 1.90 Å
F ×1 at 0.7388 0.1111 0.4443; neighbours 2 Li at 1.87–1.97 Å, 1 Fe at 1.91 Å
F ×1 at 0.3050 0.2461 0.5412; neighbours 1 Fe at 1.82 Å, 2 Li at 1.99–2.01 Å
F ×1 at 0.6965 0.7653 0.4456; neighbours 2 Li at 1.89 Å, 1 Fe at 1.92 Å
F ×1 at 0.2553 0.8699 0.5892; neighbours 1 Fe at 1.81 Å, 2 Li at 1.95–2.14 Å
F ×1 at 0.7982 0.1081 0.7762; neighbours 2 Li at 1.87–1.99 Å, 1 Fe at 1.89 Å
F ×1 at 0.2425 0.5750 0.5671; neighbours 1 Fe at 1.74 Å, 1 Li at 2.08 Å
F ×1 at 0.7033 0.7626 0.7587; neighbours 1 Fe at 1.74 Å, 1 Li at 2.05 Å
F ×1 at 0.2596 0.9073 0.9066; neighbours 1 Fe at 1.74 Å, 1 Li at 2.08 Å
F ×1 at 0.6940 0.4569 0.7542; neighbours 1 Fe at 1.82 Å, 2 Li at 1.98–2.01 Å
F ×1 at 0.2614 0.5513 0.8909; neighbours 2 Li at 1.85–1.96 Å, 1 Fe at 1.91 Å
F ×1 at 0.1997 0.2172 0.8966; neighbours 1 Fe at 1.83 Å, 2 Li at 1.92–2.10 Å
Volume 94.6 Å³ per formula unit, formation energy -2206 kJ/mol

### Li3FeF6
Space group C2/c (No. 15), 120 atoms in the conventional cell
Cell: a = 14.233 Å, b = 8.589 Å, c = 9.950 Å, β = 95.88 °
Li ×8 at 0.7967 0.1430 0.0682; neighbours 4 F at 1.83–1.87 Å
Li ×8 at 0.6692 0.7943 0.0492; neighbours 6 F at 1.87–2.36 Å
Li ×8 at 0.6412 0.3501 0.2720; neighbours 5 F at 1.88–2.29 Å
Li ×8 at 0.5202 0.1521 0.0303; neighbours 5 F at 1.84–2.14 Å
Li ×4 at 0.5000 0.6866 0.2500; neighbours 6 F at 1.96–2.08 Å
Fe ×8 at 0.6607 0.9970 0.2920; neighbours 6 F at 1.91–1.96 Å
Fe ×4 at 0.5000 0.5000 0.5000; neighbours 6 F at 1.90–1.94 Å
F ×8 at 0.9264 0.0049 0.3299; neighbours 2 Li at 1.88–2.08 Å, 1 Fe at 1.90 Å
F ×8 at 0.7510 0.9776 0.1568; neighbours 3 Li at 1.83–2.17 Å, 1 Fe at 1.96 Å
F ×8 at 0.7402 0.8436 0.3907; neighbours 2 Li at 1.86 Å, 1 Fe at 1.94 Å
F ×8 at 0.7315 0.1627 0.3864; neighbours 3 Li at 1.87–2.29 Å, 1 Fe at 1.93 Å
F ×8 at 0.5981 0.1611 0.1893; neighbours 2 Li at 1.84–1.89 Å, 1 Fe at 1.91 Å
F ×8 at 0.5901 0.8385 0.1901; neighbours 1 Fe at 1.92 Å, 2 Li at 1.92–1.96 Å
F ×8 at 0.5788 0.0078 0.4335; neighbours 3 Li at 1.92–2.36 Å, 1 Fe at 1.92 Å
F ×8 at 0.5776 0.3346 0.4382; neighbours 1 Fe at 1.94 Å, 3 Li at 1.96–2.14 Å
F ×8 at 0.5741 0.6662 0.4321; neighbours 3 Li at 1.85–2.03 Å, 1 Fe at 1.94 Å
Volume 100.8 Å³ per formula unit, formation energy -2871 kJ/mol

### Li2FeF4
Space group Cmc2_1 (No. 36), 28 atoms in the conventional cell
Cell: a = 2.835 Å, b = 9.456 Å, c = 9.559 Å
Li ×4 at 0.5000 0.3809 0.0636; neighbours 6 F at 1.98–2.01 Å
Li ×4 at 0.5000 0.3617 0.4331; neighbours 6 F at 1.92–2.09 Å
Fe ×4 at 0.5000 0.1191 0.2304; neighbours 7 F at 2.07–2.18 Å
F ×4 at 0.5000 0.0210 0.0243; neighbours 4 Li at 1.98–2.00 Å, 1 Fe at 2.18 Å
F ×4 at 0.5000 0.4616 0.2582; neighbours 2 Li at 1.92–2.01 Å, 2 Fe at 2.07 Å
F ×4 at 0.5000 0.2610 0.6136; neighbours 3 Li at 1.97–2.01 Å, 2 Fe at 2.13 Å
F ×4 at 0.5000 0.2901 0.8769; neighbours 3 Li at 1.98–2.09 Å, 2 Fe at 2.17 Å
Volume 64.1 Å³ per formula unit, formation energy -1913 kJ/mol